Crystal structures (calculated, ±1.2 kcal/mol per atom)

### PrMn6Sn6
Space group Immm (No. 71), 78 atoms in the conventional cell
Cell: a = 5.547 Å, b = 9.040 Å, c = 28.717 Å
Pr ×4 at 0.0000 0.0000 0.6695; neighbours 8 Sn at 3.07–3.25 Å, 12 Mn at 3.52–3.62 Å
Pr ×2 at 0.0000 0.5000 0.0000; neighbours 8 Sn at 3.07–3.22 Å, 12 Mn at 3.56 Å
Mn ×4 at 0.5000 0.2529 0.0000; neighbours 6 Sn at 2.76–2.90 Å, 4 Mn at 2.77 Å, 2 Pr at 3.56 Å
Mn ×8 at 0.7500 0.7500 0.7500; neighbours 6 Sn at 2.75–2.90 Å, 4 Mn at 2.77 Å, 2 Pr at 3.52 Å
Mn ×8 at 0.0000 0.7484 0.8334; neighbours 6 Sn at 2.73–2.89 Å, 4 Mn at 2.76 Å, 2 Pr at 3.57 Å
Mn ×16 at 0.7498 0.7519 0.5834; neighbours 6 Sn at 2.75–2.89 Å, 4 Mn at 2.76 Å, 2 Pr at 3.56–3.62 Å
Sn ×4 at 0.0000 0.0000 0.5565; neighbours 6 Mn at 2.75 Å, 3 Sn at 3.20–3.24 Å, 3 Pr at 3.21–3.25 Å
Sn ×4 at 0.0000 0.5000 0.5552; neighbours 6 Mn at 2.78 Å, 3 Sn at 3.17 Å
Sn ×4 at 0.5000 0.0000 0.6122; neighbours 6 Mn at 2.74–2.76 Å, 3 Sn at 3.20–3.22 Å, 3 Pr at 3.22 Å
Sn ×4 at 0.5000 0.5000 0.6098; neighbours 6 Mn at 2.77–2.80 Å, 5 Sn at 3.14–3.47 Å
Sn ×4 at 0.5000 0.0000 0.7242; neighbours 6 Mn at 2.75–2.79 Å, 2 Pr at 3.19 Å, 5 Sn at 3.22–3.47 Å
Sn ×4 at 0.5000 0.5000 0.7191; neighbours 6 Mn at 2.73–2.80 Å, 3 Sn at 3.14–3.22 Å, 1 Pr at 3.20 Å
Sn ×4 at 0.5000 0.6609 0.5000; neighbours 6 Mn at 2.89 Å, 3 Sn at 2.91–3.47 Å, 1 Pr at 3.07 Å
Sn ×8 at 0.0000 0.6605 0.6660; neighbours 6 Mn at 2.87–2.90 Å, 2 Sn at 2.90–3.47 Å, 1 Pr at 3.07 Å
Volume 240.0 Å³ per formula unit, formation energy -74 kcal/mol

### TbPrMn4
Space group F-43m (No. 216), 24 atoms in the conventional cell
Cell: a = 7.791 Å
Tb ×4 at 0.7500 0.2500 0.2500; neighbours 12 Mn at 3.23 Å, 4 Pr at 3.37 Å
Pr ×4 at 0.0000 0.0000 0.0000; neighbours 12 Mn at 3.23 Å, 4 Tb at 3.37 Å
Mn ×16 at 0.1246 0.1246 0.3754; neighbours 6 Mn at 2.75–2.76 Å, 3 Tb at 3.23 Å, 3 Pr at 3.23 Å
Volume 118.2 Å³ per formula unit, formation energy 3 kcal/mol

* * *

Crystal structures (±5 kJ/mol per atom)

### ScMnPt2
Space group P4/mmm (No. 123), 4 atoms in the conventional cell
Cell: a = 4.135 Å, c = 3.681 Å
Sc ×1 at 0.5000 0.5000 0.5000; neighbours 8 Pt at 2.77 Å, 4 Mn at 2.92 Å, 6 Sc at 3.68–4.14 Å
Mn ×1 at 0.0000 0.0000 0.5000; neighbours 8 Pt at 2.77 Å, 4 Sc at 2.92 Å, 2 Mn at 3.68 Å
Pt ×2 at 0.0000 0.5000 0.0000; neighbours 4 Sc at 2.77 Å, 4 Mn at 2.77 Å, 4 Pt at 2.92 Å
Volume 62.9 Å³ per formula unit, formation energy -361 kJ/mol

### MnPtSn
Space group F-43m (No. 216), 12 atoms in the conventional cell
Cell: a = 6.079 Å
Mn ×4 at 0.7500 0.7500 0.7500; neighbours 4 Pt at 2.63 Å, 4 Sn at 2.63 Å
Sn ×4 at 0.0000 0.5000 0.0000; neighbours 4 Mn at 2.63 Å, 6 Pt at 3.04 Å
Pt ×4 at 0.5000 0.0000 0.5000; neighbours 4 Mn at 2.63 Å, 6 Sn at 3.04 Å
Volume 56.1 Å³ per formula unit, formation energy -28 kJ/mol
Same arrangement of atoms: VCoSb, TiNiGe, VPtGa, ErPdBi

### MnPtSn
Space group F-43m (No. 216), 12 atoms in the conventional cell
Cell: a = 6.183 Å
Mn ×4 at 0.5000 0.0000 0.5000; neighbours 4 Pt at 2.68 Å, 6 Sn at 3.09 Å
Sn ×4 at 0.5000 0.5000 0.5000; neighbours 4 Pt at 2.68 Å, 6 Mn at 3.09 Å
Pt ×4 at 0.7500 0.2500 0.2500; neighbours 4 Sn at 2.68 Å, 4 Mn at 2.68 Å
Volume 59.1 Å³ per formula unit, formation energy -138 kJ/mol
Same arrangement of atoms: LiZnAs, MgCuSb, TcCuBi, LiCdP

### Ti2MnPt
Space group P4/mmm (No. 123), 4 atoms in the conventional cell
Cell: a = 4.246 Å, c = 3.213 Å
Ti ×2 at 0.5000 0.0000 0.5000; neighbours 4 Pt at 2.66 Å, 4 Mn at 2.66 Å, 6 Ti at 3.00–3.21 Å
Mn ×1 at 0.0000 0.0000 0.0000; neighbours 8 Ti at 2.66 Å, 4 Pt at 3.00 Å, 2 Mn at 3.21 Å
Pt ×1 at 0.5000 0.5000 0.0000; neighbours 8 Ti at 2.66 Å, 4 Mn at 3.00 Å, 2 Pt at 3.21 Å
Volume 57.9 Å³ per formula unit, formation energy -224 kJ/mol

### MnPt2Zn
Space group I4/mmm (No. 139), 8 atoms in the conventional cell
Cell: a = 4.024 Å, c = 7.089 Å
Mn ×2 at 0.5000 0.5000 0.0000; neighbours 8 Pt at 2.68 Å, 4 Zn at 2.85 Å
Zn ×2 at 0.0000 0.0000 0.0000; neighbours 8 Pt at 2.68 Å, 4 Mn at 2.85 Å
Pt ×4 at 0.5000 0.0000 0.7500; neighbours 4 Zn at 2.68 Å, 4 Mn at 2.68 Å, 4 Pt at 2.85 Å
Volume 57.4 Å³ per formula unit, formation energy -238 kJ/mol
Same arrangement of atoms: ScAg2Sn, ScAu2Pb, CrRh2Sn, Mg2RhHg

### MnPt2Zn
Space group Fm-3m (No. 225), 16 atoms in the conventional cell
Cell: a = 6.127 Å
Mn ×4 at 0.0000 0.5000 0.0000; neighbours 8 Pt at 2.65 Å, 6 Zn at 3.06 Å
Zn ×4 at 0.5000 0.0000 0.5000; neighbours 8 Pt at 2.65 Å, 6 Mn at 3.06 Å
Pt ×8 at 0.7500 0.7500 0.2500; neighbours 4 Mn at 2.65 Å, 4 Zn at 2.65 Å, 6 Pt at 3.06 Å
Volume 57.5 Å³ per formula unit, formation energy -220 kJ/mol
Same arrangement of atoms: NaRh2Sn, TiWRe2, LiMgAg2, YbAg2Al